Isostructural GPdGe, G = Sm, Tb, Dy, Ho, Er, Tm and Yb, C2/m (No. 12) (computed, ±1.2 kcal/mol per atom)

- SmPdGe: a 10.347 Å, b 4.374 Å, c 7.115 Å, β 132.3 °, volume per formula unit 59.6 Å³, shortest distance from G 3.04 Å, energy of formation -67 kcal/mol
- TbPdGe: a 10.337 Å, b 4.315 Å, c 6.988 Å, β 132.1 °, volume per formula unit 57.8 Å³, shortest distance from G 3.03 Å, energy of formation -68 kcal/mol
- DyPdGe: a 10.327 Å, b 4.303 Å, c 6.947 Å, β 132.1 °, volume per formula unit 57.3 Å³, shortest distance from G 3.02 Å, energy of formation -69 kcal/mol
- HoPdGe: a 10.294 Å, b 4.298 Å, c 6.910 Å, β 132.1 °, volume per formula unit 56.7 Å³, shortest distance from G 3.01 Å, energy of formation -69 kcal/mol
- ErPdGe: a 10.262 Å, b 4.287 Å, c 6.877 Å, β 132.0 °, volume per formula unit 56.2 Å³, shortest distance from G 3.00 Å, energy of formation -69 kcal/mol
- TmPdGe: a 10.227 Å, b 4.279 Å, c 6.851 Å, β 131.8 °, volume per formula unit 55.9 Å³, shortest distance from G 3.00 Å, energy of formation -68 kcal/mol
- YbPdGe: a 10.284 Å, b 4.336 Å, c 6.943 Å, β 132.4 °, volume per formula unit 57.2 Å³, shortest distance from G 3.01 Å, energy of formation -55 kcal/mol

---

Isostructural GPdIn, G = Ce, Pr, Gd, Ho, Tm, Yb and Lu, P-62m (No. 189) (±0.05 eV per atom)

| compound | a (Å) | c (Å) | volume per formula unit (Å³) | G–Pd distance (Å) | formation energy (eV per formula unit) |
| --- | --- | --- | --- | --- | --- |
| CePdIn | 7.677 | 3.958 | 67.3 | 3.04 | -2.72 |
| PrPdIn | 7.666 | 3.980 | 67.5 | 3.05 | -2.76 |
| GdPdIn | 7.615 | 3.851 | 64.5 | 3.00 | -2.78 |
| HoPdIn | 7.620 | 3.733 | 62.6 | 2.97 | -2.84 |
| TmPdIn | 7.607 | 3.694 | 61.7 | 2.96 | -2.81 |
| YbPdIn | 7.495 | 3.963 | 64.3 | 3.01 | -2.38 |
| LuPdIn | 7.592 | 3.643 | 60.6 | 2.94 | -2.75 |

---

Isostructural QPdSb, Q = La, Ce, Pr, Nd and Sm, P6_3/mmc (No. 194) (±0.05 eV/atom)

compound,a (Å),c (Å),shortest distance from Q (Å),formation energy from the elements (eV/atom)
LaPdSb,4.582,8.134,3.34,-1.274
CePdSb,4.567,7.987,3.31,-1.260
PrPdSb,4.551,7.903,3.29,-1.261
NdPdSb,4.543,7.836,3.27,-1.250
SmPdSb,4.528,7.729,3.25,-1.230

---

Isostructural APdSn, A = Ce, Pr, Nd, Er and Lu, P-62m (No. 189) (±5 kJ/mol per atom)

| compound | a (Å) | c (Å) | A–Pd distance (Å) | formation energy from the elements (kJ/mol) |
| --- | --- | --- | --- | --- |
| CePdSn | 7.539 | 4.132 | 3.07 | -300 |
| PrPdSn | 7.528 | 4.104 | 3.06 | -306 |
| NdPdSn | 7.506 | 4.081 | 3.05 | -306 |
| ErPdSn | 7.429 | 3.898 | 2.98 | -307 |
| LuPdSn | 7.420 | 3.820 | 2.96 | -296 |

---

Isostructural GPmTl2, G = Ce, Pr, Dy, Ho, Er and Lu, Fm-3m (No. 225) (±0.05 eV/atom)

| compound | a (Å) | volume per formula unit (Å³) | G–Tl distance (Å) | energy of formation (eV/atom) |
| --- | --- | --- | --- | --- |
| CePmTl2 | 7.699 | 114.1 | 3.33 | -0.549 |
| PrPmTl2 | 7.669 | 112.8 | 3.32 | -0.571 |
| DyPmTl2 | 7.562 | 108.1 | 3.27 | -0.547 |
| HoPmTl2 | 7.552 | 107.7 | 3.27 | -0.539 |
| ErPmTl2 | 7.542 | 107.2 | 3.27 | -0.528 |
| LuPmTl2 | 7.502 | 105.6 | 3.25 | -0.504 |

---

Isostructural JPt2Si2, J = La, Ce, Pr, Nd and Gd, I4/mmm (No. 139)

LaPt2Si2: a 4.230 Å; c 10.016 Å; volume per formula unit 89.6 Å³; J–Si distance 3.23 Å; formation energy from the elements −1.010 eV/atom. CePt2Si2: a 4.178 Å; c 9.988 Å; volume per formula unit 87.2 Å³; J–Si distance 3.19 Å; formation energy from the elements −1.050 eV/atom. PrPt2Si2: a 4.179 Å; c 9.974 Å; volume per formula unit 87.1 Å³; J–Si distance 3.19 Å; formation energy from the elements −1.038 eV/atom. NdPt2Si2: a 4.163 Å; c 9.974 Å; volume per formula unit 86.4 Å³; J–Si distance 3.17 Å; formation energy from the elements −1.038 eV/atom. GdPt2Si2: a 4.129 Å; c 9.912 Å; volume per formula unit 84.5 Å³; J–Si distance 3.14 Å; formation energy from the elements −1.027 eV/atom.